## Crystal structure (computed, ±0.03 eV per atom)

### Co6O5F7
Space group C2 (No. 5), 36 atoms in the conventional cell
Cell: a = 8.642 Å, b = 6.620 Å, c = 7.030 Å, β = 109.91 °
Co ×2; neighbours 2 O at 1.88 Å, 4 F at 2.02 Å
Co ×2; neighbours 3 O at 1.78–2.05 Å, 3 F at 2.02–2.11 Å
Co ×4; neighbours 3 O at 1.84–1.95 Å, 3 F at 2.03–2.09 Å
Co ×4; neighbours 2 O at 1.76–1.93 Å, 4 F at 1.99–2.05 Å
O ×4; neighbours 3 Co at 1.84–2.05 Å
O ×4; neighbours 3 Co at 1.76–1.95 Å
O ×2; neighbours 3 Co at 1.78–1.93 Å
F ×2; neighbours 3 Co at 2.05–2.11 Å
F ×4; neighbours 3 Co at 2.02–2.04 Å
F ×4; neighbours 3 Co at 1.99–2.09 Å
F ×4; neighbours 3 Co at 2.01–2.03 Å
Volume 189.1 Å³ per formula unit, formation energy -29.87 eV per formula unit